Relaxed crystal structure (calculated, from a machine-learned potential, ±5 kJ/mol per atom)

VPd2
Space group Immm (No. 71), 6 atoms in the conventional cell
Cell: a = 2.727 Å, b = 3.767 Å, c = 8.185 Å
V ×2 at 0.0000 0.0000 0.0000; neighbours 10 Pd at 2.68–2.76 Å, 4 V at 2.73–3.77 Å
Pd ×4 at 0.5000 0.5000 0.1632; neighbours 7 Pd at 2.67–2.73 Å, 5 V at 2.68–2.76 Å
Volume 42.0 Å³ per formula unit, formation energy -103 kJ/mol